## Crystal structures (calculated, ±0.05 eV/atom)

Na3PO12
Space group P-1 (No. 2), 64 atoms in the conventional cell
Cell: a = 5.786 Å, b = 13.653 Å, c = 14.118 Å, α = 68.89 °, β = 88.69 °, γ = 84.26 °
Na ×2 at 0.2780 0.9652 0.4421
Na ×2 at 0.1291 0.1578 0.6376
Na ×2 at 0.9036 0.3759 0.0022
Na ×2 at 0.6049 0.7481 0.1432
Na ×2 at 0.4896 0.5490 0.8626
Na ×2 at 0.5599 0.8577 0.8441
P ×2 at 0.3759 0.8687 0.2949
P ×2 at 0.4110 0.3473 0.0053
O ×2 at 0.3905 0.9850 0.2666
O ×2 at 0.2588 0.8204 0.3945
O ×2 at 0.1528 0.8631 0.2158
O ×2 at 0.5857 0.8075 0.2725
O ×2 at 0.5752 0.3054 0.0993
O ×2 at 0.5572 0.3748 0.9079
O ×2 at 0.2536 0.2614 0.0086
O ×2 at 0.2608 0.4474 0.0057
O ×2 at 0.3193 0.6268 0.5876
O ×2 at 0.2111 0.8293 0.1409
O ×2 at 0.1331 0.1929 0.2862
O ×2 at 0.7524 0.5722 0.4645
O ×2 at 0.8922 0.5654 0.7447
O ×2 at 0.1590 0.6194 0.3232
O ×2 at 0.0006 0.9317 0.9315
O ×2 at 0.4395 0.6536 0.6409
O ×2 at 0.8334 0.6349 0.4931
O ×2 at 0.0702 0.7797 0.7106
O ×2 at 0.1035 0.9138 0.8634
O ×2 at 0.5455 0.9952 0.0396
O ×2 at 0.1639 0.0121 0.5808
O ×2 at 0.3620 0.5883 0.3259
O ×2 at 0.9318 0.4894 0.2201
O ×2 at 0.2953 0.0870 0.5230
Volume 258.8 Å³ per formula unit, formation energy -1.129 eV/atom

Ca2Cl2F
Space group Cm (No. 8), 10 atoms in the conventional cell
Cell: a = 6.884 Å, b = 3.973 Å, c = 9.333 Å, β = 104.04 °
Ca ×2 at 0.5708 0.0000 0.8104
Ca ×2 at 0.8526 0.5000 0.1597
Cl ×2 at 0.5716 0.5000 0.3186
Cl ×2 at 0.8498 0.0000 0.6456
F ×2 at 0.6549 0.0000 0.0656
Volume 123.8 Å³ per formula unit, formation energy -2.723 eV/atom

Lu2Ge3
Space group P-6m2 (No. 187), 5 atoms in the conventional cell
Cell: a = 4.298 Å, c = 6.809 Å
Lu ×2 at 0.6667 0.3333 0.2311
Ge ×1 at 0.0000 0.0000 0.5000
Ge ×1 at 0.3333 0.6667 0.0000
Ge ×1 at 0.3333 0.6667 0.5000
Volume 108.8 Å³ per formula unit, formation energy -0.444 eV/atom

HfO2
Space group Pbca (No. 61), 24 atoms in the conventional cell
Cell: a = 5.051 Å, b = 9.997 Å, c = 5.216 Å
Hf ×8 at 0.2556 0.1155 0.4653
O ×8 at 0.4980 0.4772 0.2615
O ×8 at 0.1282 0.2903 0.6256
Volume 32.9 Å³ per formula unit, formation energy -3.867 eV/atom